# Crystal structures (calculated, ±5 kJ/mol per atom)

CuIn3
Space group Pm-3m (No. 221), 4 atoms in the conventional cell
Cell: a = 4.384 Å
In ×3 at 0.0000 0.5000 0.5000; neighbours 8 In at 3.10 Å, 4 Cu at 3.10 Å
Cu ×1 at 0.0000 0.0000 0.0000; neighbours 12 In at 3.10 Å
Volume 84.2 Å³ per formula unit, formation energy 46 kJ/mol
Same arrangement of atoms: NaBa3, Tb3Y, Nd3Eu, YbPr3

---

Cu3In
Space group P6_3/mmc (No. 194), 8 atoms in the conventional cell
Cell: a = 5.405 Å, c = 4.336 Å
In ×2 at 0.3333 0.6667 0.7500; neighbours 12 Cu at 2.70 Å
Cu ×6 at 0.1586 0.3172 0.2500; neighbours 8 Cu at 2.57–2.83 Å, 4 In at 2.70 Å
Volume 54.9 Å³ per formula unit, formation energy -33 kJ/mol
Same arrangement of atoms: Eu3Ho, Tb3Pm, Ti3Sn, Ac3Ce